## Crystal structures of KSr3 (calculated, machine-learned potential, ±3 kJ/mol)

1) Fm-3m, 229.5 Å³ per formula unit, energy above the lowest 2.5 kJ/mol
   K: 14 Sr at 4.21–4.86 Å
   Sr: 4 K at 4.21 Å, 10 Sr at 4.21–4.86 Å
   Sr: 8 Sr at 4.21 Å, 6 K at 4.86 Å

2) I4/mmm, 230.6 Å³ per formula unit, energy above the lowest 0.0 kJ/mol
   K: 12 Sr at 4.31–4.35 Å
   Sr: 8 Sr at 4.31–4.35 Å, 4 K at 4.35 Å
   Sr: 4 K at 4.31 Å, 8 Sr at 4.35 Å

3) Pm-3m, 229.7 Å³ per formula unit, energy above the lowest 0.3 kJ/mol
   K: 12 Sr at 4.33 Å
   Sr: 4 K at 4.33 Å, 8 Sr at 4.33 Å

* * *

## Crystal structures of KSrBiNbO6 (±1.5 kcal/mol)

A) F-43m, 142.3 Å³ per formula unit, relative energy 12.2 kcal/mol
   K: 12 O at 2.93 Å
   Sr: 12 O at 2.93 Å
   Nb: 6 O at 1.97 Å
   Bi: 6 O at 2.17 Å
   O: 1 Nb at 1.97 Å, 1 Bi at 2.17 Å, 2 Sr at 2.93 Å, 2 K at 2.93 Å
B) P1, 141.4 Å³ per formula unit, relative energy 0.0 kcal/mol
   K: 12 O at 2.59–3.33 Å
   Sr: 9 to 10 O at 2.45–3.37 Å
   Nb: 6 O at 1.85–2.34 Å
   Bi: 6 O at 2.03–2.48 Å
   O: 1 Nb at 1.85–2.34 Å, 1 Bi at 2.03–2.48 Å, 1 to 2 Sr at 2.45–3.37 Å, 2 K at 2.59–3.33 Å